Median bond lengths in relaxed crystals (computed)

bond: Li(I)–I, Na(I)–I, K(I)–I, Rb(I)–I, Cs(I)–I
neighbours: 6, 6, 6, 6, 6
average length, median (Å): 2.95, 3.04, 3.25, 3.36, 3.50
average length, middle 80% (Å): 2.89–3.09, 3.03–3.20, 3.23–3.49, 3.33–3.63, 3.47–3.81
crystals: 11, 14, 15, 17, 11
example: LiI, Na3ScI6, Cs2KScI6, Rb3AlI6, Cs3ScI6

- Li–O: neighbours 3, average length, median 1.94 Å, average length, middle 80% 1.87–2.03 Å, crystals 1068, example LiAlSi2O7
- Na–O: neighbours 3, average length, median 2.31 Å, average length, middle 80% 2.23–2.46 Å, crystals 78, example Na7Ag3Al10Si14O48
- K–O: neighbours 3, average length, median 2.67 Å, average length, middle 80% 2.62–2.70 Å, crystals 17, example K12MgPb4O10
- Rb–O: neighbours 3, average length, median 2.79 Å, average length, middle 80% 2.75–2.92 Å, crystals 13, example Rb4SnO3
- Cs–O: neighbours 3, average length, median 2.97 Å, average length, middle 80% 2.83–3.02 Å, crystals 11, example Cs8MgSn8O12

bond: Li–O, Na–O, K–O, Rb–O, Cs–O
neighbours: 4, 4, 4, 4, 4
average length, median (Å): 1.98, 2.35, 2.69, 2.84, 2.99
average length, middle 80% (Å): 1.92–2.06, 2.28–2.45, 2.61–2.78, 2.76–2.90, 2.91–3.07
crystals: 6254, 778, 85, 62, 28
example: Li12CoV3C4P4O28, Na8MgCo2O8, CsK2CoO2, Rb2O, Cs5FeO4